# Crystal structures (computed, ±3 kJ/mol per atom)

### Hg15As8Cl12
Space group P2_1/c (No. 14), 70 atoms in the conventional cell
Cell: a = 12.135 Å, b = 12.135 Å, c = 12.138 Å, β = 90.04 °
Hg ×2 at 0.0000 0.5000 0.5000; neighbours 6 Cl at 2.60–2.72 Å
Hg ×2 at 0.5000 0.5000 0.0000; neighbours 6 Cl at 2.64–2.73 Å
Hg ×2 at 0.5000 0.5000 0.5000
Hg ×4 at 0.2071 0.7815 0.4718; neighbours 2 As at 2.49 Å, 3 Cl at 2.93–3.23 Å
Hg ×4 at 0.2904 0.2190 0.9730; neighbours 2 As at 2.49 Å, 3 Cl at 2.90–3.20 Å
Hg ×4 at 0.4723 0.7074 0.2824; neighbours 2 As at 2.49 Å, 3 Cl at 2.92–3.21 Å
Hg ×4 at 0.0277 0.2909 0.7799; neighbours 2 As at 2.49 Å, 3 Cl at 2.89–3.23 Å
Hg ×4 at 0.2800 0.9725 0.2107; neighbours 2 As at 2.49 Å, 3 Cl at 2.88–3.19 Å
Hg ×4 at 0.7822 0.5278 0.7934; neighbours 2 As at 2.49 Å, 2 Cl at 2.93–3.05 Å
As ×4 at 0.1657 0.8335 0.6660; neighbours 1 As at 2.39 Å, 3 Hg at 2.49 Å
As ×4 at 0.3330 0.1661 0.1669; neighbours 1 As at 2.39 Å, 3 Hg at 2.49 Å
As ×4 at 0.2800 0.7791 0.2801; neighbours 1 As at 2.39 Å, 3 Hg at 2.49 Å
As ×4 at 0.2199 0.2191 0.7803; neighbours 1 As at 2.39 Å, 3 Hg at 2.49 Å
Cl ×4 at 0.2078 0.5403 0.4645; neighbours 3 Hg at 2.60–3.12 Å
Cl ×4 at 0.2818 0.4577 0.9643; neighbours 4 Hg at 2.73–3.19 Å
Cl ×4 at 0.4642 0.7110 0.0418; neighbours 4 Hg at 2.65–3.23 Å
Cl ×4 at 0.0355 0.2832 0.5418; neighbours 4 Hg at 2.71–3.20 Å
Cl ×4 at 0.0426 0.9660 0.2171; neighbours 4 Hg at 2.72–3.23 Å
Cl ×4 at 0.5408 0.5374 0.7894; neighbours 4 Hg at 2.64–3.21 Å
Volume 893.7 Å³ per formula unit, formation energy -1623 kJ/mol

### Hg2AsCl2
Space group C2/m (No. 12), 40 atoms in the conventional cell
Cell: a = 13.915 Å, b = 8.183 Å, c = 8.842 Å, β = 97.73 °
Hg ×8 at 0.9812 0.2471 0.2431; neighbours 2 As at 2.48 Å, 2 Cl at 2.98–3.20 Å
Hg ×4 at 0.7763 0.5000 0.9545; neighbours 3 Cl at 2.44–2.66 Å, 1 As at 2.48 Å
Hg ×4 at 0.2815 0.5000 0.5200; neighbours 5 Cl at 2.38–3.12 Å, 1 As at 2.48 Å
As ×4 at 0.5417 0.5000 0.3894; neighbours 1 As at 2.41 Å, 3 Hg at 2.48 Å
As ×4 at 0.9438 0.5000 0.0913; neighbours 1 As at 2.39 Å, 3 Hg at 2.48 Å
Cl ×8 at 0.2694 0.7231 0.2617; neighbours 4 Hg at 2.66–3.12 Å
Cl ×4 at 0.3890 0.5000 0.9830; neighbours 3 Hg at 2.44–3.20 Å
Cl ×4 at 0.8908 0.5000 0.5188; neighbours 1 Hg at 2.38 Å
Volume 124.7 Å³ per formula unit, formation energy -266 kJ/mol

### Hg15As8Cl12
Space group Pna2_1 (No. 33), 140 atoms in the conventional cell
Cell: a = 12.135 Å, b = 24.275 Å, c = 12.133 Å
Hg ×4 at 0.9998 0.8740 0.9996; neighbours 6 Cl at 2.62–2.72 Å
Hg ×4 at 0.9998 0.6240 0.5003; neighbours 6 Cl at 2.62–2.73 Å
Hg ×4 at 0.0280 0.9834 0.2930; neighbours 2 As at 2.49 Å, 3 Cl at 2.94–3.21 Å
Hg ×4 at 0.0278 0.2348 0.2077; neighbours 2 As at 2.49 Å, 3 Cl at 2.90–3.22 Å
Hg ×4 at 0.0278 0.4852 0.2910; neighbours 2 As at 2.49 Å, 3 Cl at 2.89–3.23 Å
Hg ×4 at 0.0280 0.7340 0.2082; neighbours 2 As at 2.49 Å, 3 Cl at 2.93–3.22 Å
Hg ×4 at 0.2094 0.8887 0.7201; neighbours 2 As at 2.49 Å, 3 Cl at 2.89–3.21 Å
Hg ×4 at 0.2069 0.3891 0.7174; neighbours 2 As at 2.49 Å, 3 Cl at 2.93–3.24 Å
Hg ×4 at 0.2095 0.1390 0.7809; neighbours 2 As at 2.49 Å, 3 Cl at 2.89–3.21 Å
Hg ×4 at 0.2069 0.6388 0.7815; neighbours 2 As at 2.49 Å, 3 Cl at 2.93–3.24 Å
Hg ×4 at 0.2193 0.2704 0.4719; neighbours 2 As at 2.49 Å, 3 Cl at 2.91–3.22 Å
Hg ×4 at 0.2183 0.0202 0.0280; neighbours 2 As at 2.49 Å, 3 Cl at 2.91–3.21 Å
Hg ×4 at 0.2183 0.7716 0.4722; neighbours 2 As at 2.49 Å, 3 Cl at 2.91–3.23 Å
Hg ×4 at 0.2192 0.5217 0.0279; neighbours 2 As at 2.49 Å, 3 Cl at 2.91–3.23 Å
Hg ×4 at 0.4997 0.6250 0.5006
As ×4 at 0.1661 0.2919 0.6656; neighbours 1 As at 2.39 Å, 3 Hg at 2.49 Å
As ×4 at 0.1668 0.0420 0.8340; neighbours 1 As at 2.39 Å, 3 Hg at 2.49 Å
As ×4 at 0.1656 0.5418 0.8338; neighbours 1 As at 2.39 Å, 3 Hg at 2.49 Å
As ×4 at 0.1663 0.7919 0.6666; neighbours 1 As at 2.39 Å, 3 Hg at 2.49 Å
As ×4 at 0.2199 0.2346 0.2796; neighbours 1 As at 2.39 Å, 3 Hg at 2.49 Å
As ×4 at 0.2202 0.7355 0.2800; neighbours 1 As at 2.39 Å, 3 Hg at 2.49 Å
As ×4 at 0.2201 0.9850 0.2209; neighbours 1 As at 2.39 Å, 3 Hg at 2.49 Å
As ×4 at 0.2200 0.4850 0.2195; neighbours 1 As at 2.39 Å, 3 Hg at 2.49 Å
Cl ×4 at 0.0357 0.1043 0.2908; neighbours 4 Hg at 2.62–3.24 Å
Cl ×4 at 0.0357 0.6042 0.2820; neighbours 4 Hg at 2.73–3.21 Å
Cl ×4 at 0.0356 0.3539 0.2171; neighbours 4 Hg at 2.72–3.21 Å
Cl ×4 at 0.0357 0.8545 0.2096; neighbours 4 Hg at 2.63–3.24 Å
Cl ×4 at 0.0410 0.0193 0.5374; neighbours 4 Hg at 2.68–3.21 Å
Cl ×4 at 0.0419 0.2691 0.9641; neighbours 4 Hg at 2.68–3.22 Å
Cl ×4 at 0.0413 0.7672 0.9642; neighbours 4 Hg at 2.67–3.22 Å
Cl ×4 at 0.0423 0.5171 0.5344; neighbours 4 Hg at 2.68–3.23 Å
Cl ×4 at 0.2180 0.1427 0.5426; neighbours 4 Hg at 2.72–3.22 Å
Cl ×4 at 0.2172 0.8924 0.9582; neighbours 4 Hg at 2.72–3.21 Å
Cl ×4 at 0.2088 0.6431 0.5401; neighbours 4 Hg at 2.62–3.23 Å
Cl ×4 at 0.2095 0.3934 0.9590; neighbours 4 Hg at 2.62–3.23 Å
Volume 893.5 Å³ per formula unit, formation energy -1623 kJ/mol

### K2HgAsCl6
Space group Fm-3m (No. 225), 40 atoms in the conventional cell
Cell: a = 10.389 Å
K ×8 at 0.7500 0.2500 0.2500; neighbours 12 Cl at 3.67 Å
Hg ×4 at 0.5000 0.5000 0.5000; neighbours 6 Cl at 2.71 Å
As ×4 at 0.0000 0.0000 0.0000; neighbours 6 Cl at 2.48 Å
Cl ×24 at 0.2387 0.5000 0.5000; neighbours 1 As at 2.48 Å, 1 Hg at 2.71 Å, 4 K at 3.67 Å
Volume 280.3 Å³ per formula unit, formation energy -1176 kJ/mol
Same arrangement of atoms: RbK2AsBr6, Sr2TbHfO6, Cs2NaScI6, Cs2CuTaI6

### Hg3AsClO4
Space group P2_13 (No. 198), 36 atoms in the conventional cell
Cell: a = 8.365 Å
Hg ×12 at 0.5529 0.8980 0.8544; neighbours 3 O at 2.21–2.63 Å, 2 Hg at 2.69 Å, 1 Cl at 2.83 Å
As ×4 at 0.0194 0.4806 0.5194; neighbours 4 O at 1.67–1.70 Å
Cl ×4 at 0.2345 0.2345 0.2345; neighbours 3 Hg at 2.83 Å
O ×12 at 0.3946 0.8992 0.3732; neighbours 1 As at 1.70 Å, 2 Hg at 2.21–2.33 Å
O ×4 at 0.1345 0.3655 0.6345; neighbours 1 As at 1.67 Å, 3 Hg at 2.63 Å
Volume 146.3 Å³ per formula unit, formation energy -827 kJ/mol
Same arrangement of atoms: Hg3PClO4

### Hg3AsS4Cl
Space group P6_3mc (No. 186), 18 atoms in the conventional cell
Cell: a = 7.422 Å, c = 8.896 Å
Hg ×6 at 0.4965 0.9930 0.2464; neighbours 3 S at 2.45–2.52 Å, 1 Cl at 2.92 Å
As ×2 at 0.0000 0.0000 0.2235; neighbours 3 S at 2.28 Å
S ×2 at 0.3333 0.6667 0.1046; neighbours 3 Hg at 2.45 Å
S ×6 at 0.7037 0.8518 0.8634; neighbours 1 As at 2.28 Å, 2 Hg at 2.52 Å
Cl ×2 at 0.6667 0.3333 0.0297; neighbours 3 Hg at 2.92 Å
Volume 212.2 Å³ per formula unit, formation energy -303 kJ/mol

### Hg6TiAs4Cl7
Space group Pa-3 (No. 205), 72 atoms in the conventional cell
Cell: a = 12.027 Å
Ti ×4 at 0.0000 0.0000 0.0000; neighbours 6 Cl at 2.43 Å
Hg ×24 at 0.6851 0.8006 0.9528; neighbours 2 As at 2.48 Å, 2 Cl at 3.10–3.13 Å
As ×8 at 0.7660 0.7660 0.7660; neighbours 1 As at 2.41 Å, 3 Hg at 2.48 Å
As ×8 at 0.8498 0.1502 0.6502; neighbours 1 As at 2.41 Å, 3 Hg at 2.48 Å
Cl ×24 at 0.8083 0.0404 0.9515; neighbours 1 Ti at 2.43 Å, 2 Hg at 3.10–3.13 Å
Cl ×4 at 0.0000 0.5000 0.0000
Volume 434.9 Å³ per formula unit, formation energy -1335 kJ/mol
Same arrangement of atoms: Hg6InSb4Br7

### TlHg3As2Cl3
Space group Pbcm (No. 57), 36 atoms in the conventional cell
Cell: a = 6.182 Å, b = 12.294 Å, c = 12.207 Å
Tl ×4 at 0.4815 0.2481 0.7500; neighbours 6 Cl at 2.98–3.29 Å
Hg ×4 at 0.0454 0.2500 0.0000; neighbours 2 As at 2.51 Å, 3 Cl at 2.75–3.15 Å
Hg ×4 at 0.9500 0.5214 0.2500; neighbours 2 As at 2.51 Å, 2 Cl at 2.77 Å
Hg ×4 at 0.5000 0.5000 0.5000; neighbours 2 As at 2.51 Å, 4 Cl at 3.12–3.14 Å
As ×8 at 0.8769 0.5560 0.0506; neighbours 1 As at 2.40 Å, 3 Hg at 2.51 Å
Cl ×4 at 0.3965 0.5024 0.2500; neighbours 3 Hg at 2.77–3.12 Å, 2 Tl at 3.12–3.16 Å
Cl ×4 at 0.0444 0.7950 0.2500; neighbours 3 Hg at 2.78–3.15 Å, 2 Tl at 2.98–3.29 Å
Cl ×4 at 0.6005 0.2500 0.5000; neighbours 3 Hg at 2.75–3.14 Å, 2 Tl at 3.14 Å
Volume 231.9 Å³ per formula unit, formation energy -507 kJ/mol